Lowest-energy products of mixtures of solids, 0 K (computed)

La2Se3 + 3 Eu -> 2 La + 3 EuSe   −62 ± 7 kcal/mol
GdBr3 + BBr3: no products of lower energy found
12 SmBr3 + 5 Mg -> 5 MgBr2 + 2 Sm6Br13   −253 ± 18 kcal/mol
AuF3 + PF5: no products of lower energy found
WBr4 + FeBr2: no products of lower energy found
MgF2 + Cu: no products of lower energy found
2 HgSe + SnSe2 -> Hg2SnSe4   −2 ± 5 kcal/mol
2 SbCl3 + 3 Mo -> 2 Sb + 3 MoCl2   −35 ± 5 kcal/mol

* * *

PCl3 + NdCl3: no products of lower energy found
Gd2O3 + 2 Tb → 2 Gd + Tb2O3   -0.21 ± 0.14 eV
3 AlN + 4 Sc → ScAl3 + 3 ScN   -4.88 ± 0.8 eV
GeBr4 + Pa → Ge + PaBr4   -4.90 ± 0.12 eV